Relaxed crystal structures (computed, machine-learned potential, ±0.05 eV per atom)

### Cr2N
Space group P-31m (No. 162), 9 atoms in the conventional cell
Cell: a = 4.789 Å, c = 4.461 Å
Cr ×6; neighbours 3 N at 1.93–1.95 Å
N ×1; neighbours 6 Cr at 1.93 Å
N ×2; neighbours 6 Cr at 1.95 Å
Volume 29.5 Å³ per formula unit, formation energy -1.22 eV per formula unit

### Mg2Tb
Space group P6_3/mmc (No. 194), 12 atoms in the conventional cell
Cell: a = 6.039 Å, c = 9.768 Å
Tb ×4; neighbours 12 Mg at 3.50–3.54 Å, 4 Tb at 3.64–3.70 Å
Mg ×2; neighbours 6 Mg at 3.03 Å, 6 Tb at 3.54 Å
Mg ×6; neighbours 6 Mg at 2.95–3.09 Å, 6 Tb at 3.50–3.53 Å
Volume 77.1 Å³ per formula unit, formation energy -0.29 eV per formula unit

### Ca3CoMnO6
Space group R-3c (No. 167), 66 atoms in the conventional cell
Cell: a = 9.087 Å, c = 10.527 Å
Ca ×18; neighbours 8 O at 2.34–2.60 Å
Mn ×6; neighbours 6 O at 1.90 Å, 2 Co at 2.63 Å
Co ×6; neighbours 6 O at 2.13 Å, 2 Mn at 2.63 Å
O ×36; neighbours 1 Mn at 1.90 Å, 1 Co at 2.13 Å, 4 Ca at 2.34–2.60 Å
Volume 125.5 Å³ per formula unit, formation energy -28.87 eV per formula unit


SrRuN2
Space group P2_1/c (No. 14), 16 atoms in the conventional cell
Cell: a = 6.253 Å, b = 7.776 Å, c = 5.213 Å, β = 110.70 °
Sr ×4 at 0.8412 0.9059 0.1679; neighbours 8 N at 2.55–3.42 Å
Ru ×4 at 0.6148 0.3476 0.0521; neighbours 4 N at 1.85–1.99 Å, 1 Ru at 2.72 Å
N ×4 at 0.7157 0.9073 0.5993; neighbours 2 Ru at 1.99 Å, 4 Sr at 2.55–2.98 Å
N ×4 at 0.7981 0.2989 0.4390; neighbours 2 Ru at 1.85–1.97 Å, 4 Sr at 2.56–3.42 Å
Volume 59.3 Å³ per formula unit, formation energy -0.52 eV per formula unit

---

Na2B4O7
Space group P3_221 (No. 154), 117 atoms in the conventional cell
Cell: a = 7.616 Å, c = 21.235 Å
Na ×6 at 0.9924 0.3483 0.0065; neighbours 8 O at 2.29–2.98 Å
Na ×6 at 0.2928 0.9789 0.8326; neighbours 8 O at 2.31–2.96 Å
Na ×3 at 0.0000 0.3237 0.8333; neighbours 8 O at 2.25–2.62 Å
Na ×3 at 0.6290 0.6290 0.0000; neighbours 8 O at 2.23–3.02 Å
B ×6 at 0.0159 0.0040 0.9362; neighbours 4 O at 1.44–1.49 Å
B ×6 at 0.6870 0.3367 0.9074; neighbours 4 O at 1.44–1.49 Å
B ×6 at 0.3242 0.6562 0.8877; neighbours 4 O at 1.44–1.48 Å
B ×6 at 0.6720 0.9873 0.9176; neighbours 3 O at 1.36 Å
B ×6 at 0.3393 0.3238 0.9054; neighbours 3 O at 1.37 Å
B ×6 at 0.0086 0.6536 0.9291; neighbours 3 O at 1.36–1.38 Å
O ×6 at 0.7977 0.9073 0.9221; neighbours 2 B at 1.37–1.47 Å, 2 Na at 2.38–2.48 Å
O ×6 at 0.1375 0.1869 0.8962; neighbours 2 B at 1.37–1.49 Å, 2 Na at 2.25–2.76 Å
O ×6 at 0.0801 0.8547 0.9188; neighbours 2 B at 1.36–1.49 Å, 2 Na at 2.31–2.38 Å
O ×3 at 0.0713 0.0713 0.0000; neighbours 2 B at 1.44 Å, 2 Na at 2.47 Å
O ×6 at 0.7486 0.1892 0.9279; neighbours 2 B at 1.36–1.48 Å, 3 Na at 2.33–2.98 Å
O ×6 at 0.7434 0.3952 0.8428; neighbours 2 B at 1.44 Å, 2 Na at 2.28–2.37 Å
O ×6 at 0.4687 0.2526 0.9194; neighbours 2 B at 1.37–1.47 Å, 3 Na at 2.33–3.02 Å
O ×6 at 0.8097 0.5229 0.9456; neighbours 2 B at 1.38–1.49 Å, 3 Na at 2.23–2.96 Å
O ×6 at 0.4715 0.8681 0.9042; neighbours 2 B at 1.36–1.48 Å, 2 Na at 2.45–2.50 Å
O ×6 at 0.4174 0.5285 0.8989; neighbours 2 B at 1.37–1.48 Å, 2 Na at 2.36–2.56 Å
O ×6 at 0.1408 0.5807 0.9271; neighbours 2 B at 1.37–1.48 Å, 2 Na at 2.29–2.62 Å
Volume 118.5 Å³ per formula unit, formation energy -34.49 eV per formula unit

---

Li6Mn3VP6O24
Space group P1 (No. 1), 40 atoms in the conventional cell
Cell: a = 8.435 Å, b = 8.469 Å, c = 8.487 Å, α = 119.87 °, β = 90.49 °, γ = 118.30 °
Li ×1 at 0.0365 0.2399 0.0520; neighbours 5 O at 1.88–2.44 Å
Li ×1 at 0.7571 0.9210 0.2850; neighbours 4 O at 1.91–2.11 Å
Li ×1 at 0.5213 0.0594 0.4827; neighbours 4 O at 1.93–2.48 Å
Li ×1 at 0.2499 0.0449 0.6996; neighbours 4 O at 1.95–2.13 Å
Li ×1 at 0.6144 0.8796 0.7805; neighbours 4 O at 1.99–2.22 Å
Li ×1 at 0.9731 0.7513 0.9416; neighbours 5 O at 2.06–2.23 Å
Mn ×1 at 0.1458 0.2665 0.4118; neighbours 6 O at 1.88–2.19 Å
Mn ×1 at 0.3525 0.7003 0.0570; neighbours 6 O at 1.86–2.25 Å
Mn ×1 at 0.6452 0.2874 0.9383; neighbours 6 O at 1.84–2.31 Å
V ×1 at 0.8489 0.7058 0.5685; neighbours 6 O at 1.90–2.06 Å
P ×1 at 0.0674 0.7989 0.2658; neighbours 4 O at 1.52–1.56 Å
P ×1 at 0.4667 0.4982 0.2433; neighbours 4 O at 1.51–1.55 Å
P ×1 at 0.7601 0.2064 0.2376; neighbours 4 O at 1.50–1.55 Å
P ×1 at 0.2316 0.7591 0.7498; neighbours 4 O at 1.50–1.55 Å
P ×1 at 0.5231 0.4784 0.7340; neighbours 4 O at 1.52–1.55 Å
P ×1 at 0.9243 0.1800 0.7282; neighbours 4 O at 1.50–1.57 Å
O ×1 at 0.1024 0.3768 0.8987; neighbours 1 P at 1.52 Å, 1 Li at 2.06 Å, 1 Mn at 2.14 Å
O ×1 at 0.2536 0.7904 0.9459; neighbours 1 P at 1.54 Å, 1 Mn at 1.86 Å, 1 Li at 2.23 Å
O ×1 at 0.0832 0.9730 0.2370; neighbours 1 P at 1.56 Å, 1 Mn at 1.93 Å, 1 Li at 2.07 Å
O ×1 at 0.4940 0.6581 0.8766; neighbours 1 P at 1.54 Å, 1 Mn at 1.95 Å, 1 Li at 2.22 Å
O ×1 at 0.2522 0.8010 0.2682; neighbours 1 P at 1.55 Å, 1 Mn at 1.96 Å, 1 Li at 2.12 Å
O ×1 at 0.0414 0.8459 0.4584; neighbours 1 P at 1.52 Å, 1 Li at 1.95 Å, 1 V at 2.05 Å
O ×1 at 0.2639 0.3818 0.2401; neighbours 1 P at 1.51 Å, 1 Li at 1.88 Å, 1 Mn at 2.14 Å
O ×1 at 0.5019 0.6600 0.1899; neighbours 1 P at 1.55 Å, 1 Mn at 1.94 Å, 1 Li at 1.96 Å
O ×1 at 0.6024 0.0446 0.2661; neighbours 1 P at 1.52 Å, 2 Li at 1.93–2.07 Å, 1 Mn at 2.25 Å
O ×1 at 0.1636 0.5287 0.5912; neighbours 1 P at 1.50 Å, 1 Mn at 1.89 Å
O ×1 at 0.0827 0.8170 0.7486; neighbours 1 P at 1.55 Å, 1 V at 1.97 Å, 2 Li at 2.03–2.07 Å
O ×1 at 0.3770 0.3354 0.5369; neighbours 1 P at 1.52 Å, 1 Mn at 1.88 Å
O ×1 at 0.6098 0.6363 0.4419; neighbours 1 P at 1.53 Å, 1 V at 1.94 Å
O ×1 at 0.9197 0.1630 0.2350; neighbours 1 P at 1.55 Å, 1 Mn at 1.93 Å, 2 Li at 2.06–2.11 Å
O ×1 at 0.8229 0.4372 0.3878; neighbours 1 P at 1.50 Å, 1 V at 1.90 Å
O ×1 at 0.4065 0.9222 0.7365; neighbours 1 P at 1.52 Å, 2 Li at 2.02–2.13 Å, 1 Mn at 2.31 Å
O ×1 at 0.4955 0.3148 0.7820; neighbours 1 P at 1.55 Å, 2 Li at 1.97–2.48 Å, 1 Mn at 1.99 Å
O ×1 at 0.7266 0.5971 0.7329; neighbours 1 P at 1.53 Å, 1 Li at 2.06 Å, 1 V at 2.06 Å
O ×1 at 0.9419 0.1243 0.5338; neighbours 1 P at 1.50 Å, 1 Li at 1.91 Å, 1 Mn at 2.19 Å
O ×1 at 0.7481 0.1977 0.7349; neighbours 1 P at 1.56 Å, 1 Mn at 1.91 Å, 1 Li at 2.22 Å
O ×1 at 0.5015 0.3257 0.0994; neighbours 1 P at 1.53 Å, 1 Mn at 1.84 Å
O ×1 at 0.8784 0.9936 0.7547; neighbours 1 P at 1.57 Å, 1 V at 2.02 Å, 2 Li at 2.03–2.13 Å
O ×1 at 0.7150 0.1570 0.0358; neighbours 1 P at 1.54 Å, 1 Mn at 1.94 Å, 2 Li at 1.99–2.44 Å
O ×1 at 0.8977 0.5904 0.0919; neighbours 1 P at 1.52 Å, 1 Mn at 2.06 Å, 1 Li at 2.19 Å
Volume 438.5 Å³ per formula unit, formation energy -99.83 eV per formula unit